# Crystal structure (calculated, ±0.7 kcal/mol per atom)

### HoMo2SbO9
Space group C2/c (No. 15), 104 atoms in the conventional cell
Cell: a = 12.842 Å, b = 14.016 Å, c = 10.650 Å, β = 123.88 °
Ho ×4 at 0.0000 0.6700 0.2500; neighbours 8 O at 2.29–2.42 Å
Ho ×4 at 0.0000 0.1260 0.2500; neighbours 8 O at 2.31–2.37 Å
Sb ×8 at 0.1350 0.5187 0.0340; neighbours 4 O at 1.99–2.25 Å
Mo ×8 at 0.6534 0.3930 0.5273; neighbours 5 O at 1.73–2.71 Å
Mo ×8 at 0.7462 0.3121 0.1960; neighbours 4 O at 1.74–1.82 Å
O ×8 at 0.5803 0.4854 0.3988; neighbours 1 Mo at 1.73 Å, 1 Ho at 2.37 Å
O ×8 at 0.0820 0.7853 0.4339; neighbours 1 Mo at 1.76 Å, 1 Ho at 2.29 Å
O ×8 at 0.6342 0.4119 0.6772; neighbours 1 Mo at 1.77 Å, 1 Ho at 2.31 Å
O ×8 at 0.1870 0.5912 0.4237; neighbours 1 Mo at 1.82 Å, 1 Sb at 2.25 Å, 1 Ho at 2.34 Å
O ×8 at 0.1383 0.8345 0.0040; neighbours 1 Mo at 1.74 Å, 1 Ho at 2.33 Å
O ×8 at 0.8827 0.2634 0.2265; neighbours 1 Mo at 1.74 Å, 1 Ho at 2.37 Å
O ×8 at 0.1801 0.7299 0.2567; neighbours 2 Mo at 1.75–2.71 Å, 1 Ho at 2.42 Å
O ×8 at 0.7861 0.4242 0.2984; neighbours 1 Mo at 1.82 Å, 1 Sb at 1.99 Å
O ×8 at 0.0184 0.5577 0.1019; neighbours 2 Sb at 1.99–2.07 Å, 1 Ho at 2.33 Å
Volume 198.9 Å³ per formula unit, formation energy −696 kcal/mol